# Crystal structures (computed, from a machine-learned potential, ±1.2 kcal/mol per atom)

### Al5C2N6F17
Space group P2/m (No. 10), 30 atoms in the conventional cell
Cell: a = 9.617 Å, b = 3.615 Å, c = 9.916 Å, β = 102.12 °
Al ×2; neighbours 6 F at 1.75–1.82 Å
Al ×2; neighbours 6 F at 1.74–1.84 Å
Al ×1; neighbours 6 F at 1.80 Å
C ×2; neighbours 2 N at 1.16–1.32 Å
N ×2; neighbours 1 N at 1.10 Å, 1 C at 1.32 Å
N ×2; neighbours 1 N at 1.10 Å
N ×2; neighbours 1 C at 1.16 Å
F ×2; neighbours 2 Al at 1.81 Å
F ×2; neighbours 2 Al at 1.81 Å
F ×2; neighbours 1 Al at 1.75 Å
F ×2; neighbours 1 Al at 1.74 Å
F ×2; neighbours 2 Al at 1.80–1.82 Å
F ×2; neighbours 2 Al at 1.80 Å
F ×2; neighbours 2 Al at 1.79 Å
F ×2; neighbours 2 Al at 1.82–1.84 Å
F ×1; neighbours 2 Al at 1.81 Å
Volume 337.1 Å³ per formula unit, formation energy -1689 kcal/mol

### WSb3P6O24
Space group R3 (No. 146), 102 atoms in the conventional cell
Cell: a = 8.496 Å, c = 22.659 Å
Sb ×3; neighbours 6 O at 2.24–2.29 Å
Sb ×3; neighbours 6 O at 2.03–2.18 Å
Sb ×3; neighbours 6 O at 1.94 Å
P ×9; neighbours 4 O at 1.49–1.57 Å
P ×9; neighbours 4 O at 1.50–1.59 Å
W ×3; neighbours 6 O at 1.87–1.90 Å
O ×9; neighbours 1 P at 1.51 Å, 1 Sb at 2.18 Å
O ×9; neighbours 1 P at 1.49 Å, 1 Sb at 2.29 Å
O ×9; neighbours 1 P at 1.52 Å, 1 Sb at 2.03 Å
O ×9; neighbours 1 P at 1.57 Å, 1 W at 1.90 Å
O ×9; neighbours 1 P at 1.50 Å, 1 Sb at 2.24 Å
O ×9; neighbours 1 P at 1.59 Å, 1 W at 1.87 Å
O ×9; neighbours 1 P at 1.55 Å, 1 Sb at 1.94 Å
O ×9; neighbours 1 P at 1.54 Å, 1 Sb at 1.94 Å
Volume 472.2 Å³ per formula unit, formation energy -1655 kcal/mol
Same arrangement of atoms: CrSb3P6O24, CoSb3P6O24, Sn3WP6O24, CrNb3P6O24

### Na5As4
Space group C2/m (No. 12), 18 atoms in the conventional cell
Cell: a = 10.369 Å, b = 4.583 Å, c = 9.534 Å, β = 110.48 °
Na ×4; neighbours 7 As at 3.00–3.16 Å, 8 Na at 3.46–4.03 Å
Na ×4; neighbours 6 As at 3.08–3.17 Å, 9 Na at 3.41–4.03 Å
Na ×2; neighbours 4 As at 2.94 Å, 8 Na at 3.41–3.46 Å
As ×4; neighbours 1 As at 2.43 Å, 8 Na at 2.94–3.17 Å
As ×4; neighbours 2 As at 2.43 Å, 7 Na at 3.00–3.16 Å
Volume 212.2 Å³ per formula unit, formation energy -97 kcal/mol

### Li2VF6
Space group P4_2/mnm (No. 136), 18 atoms in the conventional cell
Cell: a = 4.538 Å, c = 8.886 Å
Li ×4; neighbours 6 F at 1.96–2.06 Å
V ×2; neighbours 6 F at 1.80–1.86 Å
F ×8; neighbours 1 V at 1.86 Å, 2 Li at 1.96–2.01 Å
F ×4; neighbours 1 V at 1.80 Å, 2 Li at 2.06 Å
Volume 91.5 Å³ per formula unit, formation energy -642 kcal/mol
Same arrangement of atoms: Li2PtF6, Na2NbF6, MgTa2O6, CoBi2O6

### LiSr2Ge3
Space group Pnnm (No. 58), 24 atoms in the conventional cell
Cell: a = 11.048 Å, b = 11.764 Å, c = 4.584 Å
Sr ×4; neighbours 7 Ge at 3.07–3.29 Å, 3 Li at 3.49–3.51 Å, 7 Sr at 3.69–4.58 Å
Sr ×4; neighbours 9 Ge at 3.28–3.49 Å, 4 Li at 3.42–3.93 Å, 7 Sr at 3.98–4.58 Å
Li ×4; neighbours 5 Ge at 2.78–2.92 Å, 7 Sr at 3.42–3.93 Å
Ge ×4; neighbours 2 Ge at 2.47–2.49 Å, 2 Li at 2.92 Å, 5 Sr at 3.07–3.48 Å
Ge ×4; neighbours 2 Ge at 2.49–2.59 Å, 2 Li at 2.78 Å, 5 Sr at 3.16–3.49 Å
Ge ×4; neighbours 2 Ge at 2.59–2.64 Å, 1 Li at 2.86 Å, 6 Sr at 3.16–3.29 Å
Volume 148.9 Å³ per formula unit, formation energy -83 kcal/mol

### Li2PrO3
Space group Cmmm (No. 65), 12 atoms in the conventional cell
Cell: a = 4.448 Å, b = 9.453 Å, c = 3.474 Å
Li ×4; neighbours 5 O at 1.89–2.27 Å
Pr ×2; neighbours 6 O at 2.21 Å
O ×2; neighbours 2 Pr at 2.22 Å, 4 Li at 2.27 Å
O ×4; neighbours 3 Li at 1.89–2.23 Å, 2 Pr at 2.21 Å
Volume 73.0 Å³ per formula unit, formation energy -368 kcal/mol

### K5Pr4Si4O16F
Space group I-4 (No. 82), 60 atoms in the conventional cell
Cell: a = 12.300 Å, c = 5.480 Å
K ×8; neighbours 9 O at 2.55–3.47 Å
K ×2; neighbours 2 F at 2.74 Å, 8 O at 2.83–2.90 Å
Pr ×8; neighbours 7 O at 2.40–2.58 Å, 1 F at 2.69 Å
Si ×8; neighbours 4 O at 1.63 Å
O ×8; neighbours 1 Si at 1.63 Å, 1 Pr at 2.45 Å, 4 K at 2.65–2.79 Å
O ×8; neighbours 1 Si at 1.63 Å, 2 Pr at 2.44–2.47 Å, 3 K at 2.83–3.47 Å
O ×8; neighbours 1 Si at 1.63 Å, 2 Pr at 2.40–2.49 Å, 3 K at 2.83–3.29 Å
O ×8; neighbours 1 Si at 1.63 Å, 2 Pr at 2.53–2.58 Å, 1 K at 2.55 Å
F ×2; neighbours 4 Pr at 2.69 Å, 2 K at 2.74 Å
Volume 414.5 Å³ per formula unit, formation energy -2257 kcal/mol

### Ta2VO6
Space group P4_2/mnm (No. 136), 18 atoms in the conventional cell
Cell: a = 4.755 Å, c = 9.129 Å
Ta ×4; neighbours 6 O at 1.97–1.99 Å
V ×2; neighbours 6 O at 2.10 Å
O ×4; neighbours 2 Ta at 1.99 Å, 1 V at 2.10 Å
O ×8; neighbours 2 Ta at 1.97–1.99 Å, 1 V at 2.11 Å
Volume 103.2 Å³ per formula unit, formation energy -607 kcal/mol
Same arrangement of atoms: MnTa2O6, NiSb2O6, Ga2WO6, Ga2TeO6